# RbCuC2 polymorphs (computed, machine-learned potential, ±0.6 kcal/mol)

A) P4/mmm, 98.5 Å³ per formula unit, energy above the lowest 0.4 kcal/mol
   Rb: 8 C at 3.21 Å, 8 Cu at 4.01 Å, 6 Rb at 4.45–4.97 Å
   Cu: 2 C at 1.86 Å, 8 Rb at 4.01 Å
   C: 1 C at 1.25 Å, 1 Cu at 1.86 Å, 4 Rb at 3.21 Å

B) P4_2/mmc, 98.4 Å³ per formula unit, energy above the lowest 0.0 kcal/mol
   Rb: 8 C at 3.25 Å, 6 Rb at 4.01–4.95 Å, 8 Cu at 4.04 Å
   Cu: 2 C at 1.85 Å, 8 Rb at 4.04 Å
   C: 1 C at 1.24 Å, 1 Cu at 1.85 Å, 4 Rb at 3.25 Å


# RbCuCl3 polymorphs (±0.8 kcal/mol)

a) C2/c, 124.5 Å³ per formula unit, relative energy 0.0 kcal/mol
   Rb: 12 Cl at 3.30–4.14 Å
   Cu: 6 Cl at 2.29–2.72 Å
   Cu: 6 Cl at 2.27–2.77 Å
   Cl: 2 Cu at 2.29–2.77 Å, 4 Rb at 3.35–3.78 Å
   Cl: 2 Cu at 2.34 Å, 4 Rb at 3.44–4.14 Å
   Cl: 2 Cu at 2.27–2.72 Å, 4 Rb at 3.30–4.07 Å
b) C2/c, 124.2 Å³ per formula unit, relative energy 0.0 kcal/mol
   Rb: 12 Cl at 3.30–4.12 Å
   Cu: 6 Cl at 2.29–2.72 Å
   Cu: 6 Cl at 2.28–2.76 Å
   Cl: 2 Cu at 2.34 Å, 4 Rb at 3.44–4.12 Å
   Cl: 2 Cu at 2.28–2.72 Å, 4 Rb at 3.30–4.05 Å
   Cl: 2 Cu at 2.29–2.76 Å, 4 Rb at 3.35–3.77 Å
c) P-1, 124.1 Å³ per formula unit, relative energy 0.2 kcal/mol
   Rb: 12 Cl at 3.31–4.03 Å
   Cu: 6 Cl at 2.28–2.73 Å
   Cu: 6 Cl at 2.28–2.73 Å
   Cl: 2 Cu at 2.28–2.73 Å, 4 Rb at 3.32–4.02 Å
   Cl: 2 Cu at 2.28–2.73 Å, 4 Rb at 3.31–4.03 Å
   Cl: 2 Cu at 2.34 Å, 4 Rb at 3.47–3.77 Å
d) Pbcn, 124.0 Å³ per formula unit, relative energy 0.1 kcal/mol
   Rb: 12 Cl at 3.35–3.97 Å
   Cu: 6 Cl at 2.28–2.74 Å
   Cl: 2 Cu at 2.34 Å, 4 Rb at 3.47–3.76 Å
   Cl: 2 Cu at 2.28–2.74 Å, 4 Rb at 3.35–3.97 Å
e) I4/mcm, 119.2 Å³ per formula unit, relative energy 0.8 kcal/mol
   Rb: 12 Cl at 3.46–3.56 Å
   Cu: 6 Cl at 2.21–2.83 Å
   Cl: 2 Cu at 2.21–2.83 Å, 4 Rb at 3.46 Å
   Cl: 2 Cu at 2.35 Å, 4 Rb at 3.56 Å


# RbCuF3 polymorphs (±7 meV/atom)

A) P4/mmm, 67.5 Å³ per formula unit, relative energy 43 meV/atom; a = 3.937 Å, c = 4.357 Å
   Rb (0.500, 0.500, 0.500): 12 F at 2.78–2.94 Å
   Cu (0.000, 0.000, 0.000): 6 F at 1.97–2.18 Å
   F (0.500, 0.000, 0.000): 2 Cu at 1.97 Å, 4 Rb at 2.94 Å
   F (0.000, 0.000, 0.500): 2 Cu at 2.18 Å, 4 Rb at 2.78 Å

B) I4/mcm, 70.0 Å³ per formula unit, relative energy 0 meV/atom; a = 5.970 Å, c = 7.852 Å
   Rb (0.500, 0.500, 0.750): 12 F at 2.89–2.99 Å
   Cu (0.000, 0.500, 0.000): 6 F at 1.88–2.34 Å
   F (0.278, 0.778, 0.000): 2 Cu at 1.88–2.34 Å, 4 Rb at 2.89 Å
   F (0.500, 0.000, 0.250): 2 Cu at 1.96 Å, 4 Rb at 2.99 Å


# RbCuNb3Cl9 polymorphs (±9 kJ/mol)

1) P-1, 318.4 Å³ per formula unit, energy above the lowest 261.0 kJ/mol; a = 6.106 Å, b = 9.822 Å, c = 11.800 Å, α = 111.5 °, β = 100.5 °, γ = 95.6 °
   Rb: 10 Cl at 3.30–3.78 Å
   Nb: 5 to 6 Cl at 2.39–2.72 Å, 2 Nb at 2.78–2.89 Å
   Cu: 4 Cl at 2.24–2.54 Å
   Cl: 0 to 2 Cu at 2.24–2.54 Å, 1 to 3 Nb at 2.39–2.72 Å, 0 to 3 Rb at 3.30–3.78 Å

2) P-1, 314.1 Å³ per formula unit, energy above the lowest 0.0 kJ/mol; a = 9.177 Å, b = 9.224 Å, c = 9.229 Å, α = 119.7 °, β = 95.6 °, γ = 105.6 °
   Rb: 12 Cl at 3.30–3.56 Å
   Nb: 5 Cl at 2.44–2.63 Å
   Cu: 4 Cl at 2.28–2.55 Å
   Cl: 0 to 2 Cu at 2.28–2.55 Å, 1 to 2 Nb at 2.44–2.63 Å, 1 to 2 Rb at 3.30–3.56 Å